Crystal structures (computed, machine-learned potential, ±0.03 eV per atom)

Li9Cr4B8O24
Space group P1 (No. 1), 45 atoms in the conventional cell
Cell: a = 5.852 Å, b = 8.783 Å, c = 9.294 Å, α = 65.25 °, β = 88.99 °, γ = 89.11 °
Li ×1 at 0.2537 0.1514 0.0856; neighbours 4 O at 1.89–2.09 Å
Li ×1 at 0.2211 0.1297 0.5735; neighbours 4 O at 1.82–2.03 Å
Li ×1 at 0.4246 0.3029 0.6691; neighbours 4 O at 1.89–2.06 Å
Li ×1 at 0.7596 0.3894 0.4865; neighbours 4 O at 1.83–2.10 Å
Li ×1 at 0.2513 0.5973 0.0122; neighbours 4 O at 1.83–1.94 Å
Li ×1 at 0.7805 0.3843 0.9984; neighbours 4 O at 1.86–1.91 Å
Li ×1 at 0.5388 0.7067 0.3461; neighbours 4 O at 1.90–2.16 Å
Li ×1 at 0.7990 0.8614 0.4313; neighbours 4 O at 1.91–2.02 Å
Li ×1 at 0.9223 0.7317 0.8345; neighbours 4 O at 1.93–2.13 Å
Cr ×1 at 0.5398 0.2274 0.2819; neighbours 6 O at 1.79–2.04 Å
Cr ×1 at 0.9634 0.2278 0.7798; neighbours 6 O at 1.77–2.00 Å
Cr ×1 at 0.0480 0.7620 0.2238; neighbours 6 O at 1.81–2.01 Å
Cr ×1 at 0.4642 0.7634 0.7225; neighbours 6 O at 1.92–2.03 Å
B ×1 at 0.7189 0.0535 0.0800; neighbours 3 O at 1.35–1.41 Å
B ×1 at 0.7878 0.0558 0.5751; neighbours 3 O at 1.33–1.42 Å
B ×1 at 0.3349 0.4463 0.3118; neighbours 3 O at 1.36–1.40 Å
B ×1 at 0.8376 0.5485 0.1889; neighbours 3 O at 1.34–1.39 Å
B ×1 at 0.1515 0.4549 0.8007; neighbours 3 O at 1.34–1.41 Å
B ×1 at 0.6734 0.5474 0.6890; neighbours 3 O at 1.37 Å
B ×1 at 0.2243 0.9373 0.4275; neighbours 3 O at 1.36 Å
B ×1 at 0.2774 0.9446 0.9196; neighbours 3 O at 1.33–1.42 Å
O ×1 at 0.6056 0.1836 0.0945; neighbours 1 B at 1.37 Å, 2 Li at 1.91–2.09 Å, 1 Cr at 1.96 Å
O ×1 at 0.2989 0.0820 0.3052; neighbours 1 B at 1.37 Å, 1 Cr at 1.86 Å, 1 Li at 1.89 Å
O ×1 at 0.7382 0.0825 0.4174; neighbours 1 B at 1.42 Å, 1 Cr at 1.79 Å, 1 Li at 1.92 Å
O ×1 at 0.9036 0.1808 0.5928; neighbours 1 B at 1.37 Å, 2 Li at 1.87–1.93 Å, 1 Cr at 1.98 Å
O ×1 at 0.2423 0.1016 0.7967; neighbours 1 B at 1.39 Å, 1 Cr at 1.93 Å, 2 Li at 1.98 Å
O ×1 at 0.7633 0.4037 0.1908; neighbours 1 B at 1.34 Å, 1 Li at 1.87 Å, 1 Cr at 1.94 Å
O ×1 at 0.7774 0.0835 0.9224; neighbours 1 B at 1.41 Å, 1 Cr at 1.77 Å
O ×1 at 0.3225 0.4050 0.1856; neighbours 1 B at 1.37 Å, 1 Li at 1.83 Å, 1 Cr at 1.91 Å
O ×1 at 0.4367 0.3168 0.4424; neighbours 1 B at 1.40 Å, 3 Li at 2.03–2.10 Å, 1 Cr at 2.04 Å
O ×1 at 0.9623 0.6684 0.0694; neighbours 1 B at 1.38 Å, 2 Li at 1.94–2.03 Å, 1 Cr at 2.00 Å
O ×1 at 0.7080 0.3927 0.6883; neighbours 1 B at 1.37 Å, 2 Li at 1.89–1.91 Å, 1 Cr at 2.00 Å
O ×1 at 0.8167 0.5897 0.3178; neighbours 1 B at 1.39 Å, 2 Li at 1.83–1.98 Å, 1 Cr at 1.95 Å
O ×1 at 0.1512 0.4216 0.6680; neighbours 1 B at 1.38 Å, 1 Li at 1.89 Å, 1 Cr at 1.93 Å
O ×1 at 0.2846 0.6012 0.3037; neighbours 1 B at 1.36 Å, 1 Cr at 1.89 Å, 1 Li at 1.90 Å
O ×1 at 0.0586 0.3169 0.9291; neighbours 1 B at 1.41 Å, 2 Li at 1.91–1.94 Å, 1 Cr at 1.95 Å
O ×1 at 0.5885 0.6839 0.5607; neighbours 1 B at 1.38 Å, 2 Li at 1.95 Å, 1 Cr at 2.03 Å
O ×1 at 0.6922 0.5760 0.8229; neighbours 1 B at 1.38 Å, 2 Li at 1.86–1.97 Å, 1 Cr at 2.01 Å
O ×1 at 0.2016 0.9324 0.0704; neighbours 1 B at 1.42 Å, 1 Cr at 1.81 Å, 1 Li at 2.02 Å
O ×1 at 0.2145 0.5959 0.8107; neighbours 1 B at 1.34 Å, 2 Li at 1.89–2.13 Å, 1 Cr at 2.00 Å
O ×1 at 0.7671 0.9040 0.2011; neighbours 1 B at 1.35 Å, 1 Cr at 2.01 Å, 2 Li at 2.02–2.16 Å
O ×1 at 0.1109 0.8214 0.3937; neighbours 1 B at 1.37 Å, 1 Cr at 1.90 Å, 1 Li at 1.91 Å
O ×1 at 0.2542 0.9213 0.5782; neighbours 1 B at 1.36 Å, 1 Li at 1.82 Å, 1 Cr at 1.92 Å
O ×1 at 0.7298 0.9086 0.6901; neighbours 1 B at 1.33 Å, 1 Li at 1.93 Å, 1 Cr at 1.96 Å
O ×1 at 0.3709 0.8144 0.9024; neighbours 1 B at 1.33 Å, 1 Li at 1.88 Å, 1 Cr at 1.97 Å
Volume 433.7 Å³ per formula unit, formation energy -108.45 eV per formula unit

Li3V2O4F2
Space group P1 (No. 1), 22 atoms in the conventional cell
Cell: a = 4.984 Å, b = 5.922 Å, c = 7.566 Å, α = 89.83 °, β = 75.60 °, γ = 89.99 °
Li ×1 at 0.1583 0.2499 0.6291; neighbours 3 F at 1.85–1.90 Å, 1 O at 2.06 Å
Li ×1 at 0.9822 0.7506 0.3952; neighbours 3 F at 1.81 Å, 1 O at 1.92 Å
Li ×1 at 0.7003 0.0066 0.6453; neighbours 3 F at 1.92–2.04 Å, 3 O at 2.09–2.33 Å
Li ×1 at 0.4517 0.9982 0.3941; neighbours 3 F at 1.84–1.89 Å, 1 O at 1.92 Å
Li ×1 at 0.7003 0.4927 0.6451; neighbours 3 F at 1.92–2.04 Å, 3 O at 2.10–2.34 Å
Li ×1 at 0.4518 0.5028 0.3940; neighbours 3 F at 1.84–1.89 Å, 1 O at 1.92 Å
V ×1 at 0.9403 0.5030 0.9823; neighbours 6 O at 1.96–2.05 Å, 1 V at 2.85 Å
V ×1 at 0.9401 0.9968 0.9825; neighbours 6 O at 1.96–2.05 Å, 1 V at 2.85 Å
V ×1 at 0.4254 0.2498 0.0046; neighbours 6 O at 1.78–2.00 Å
V ×1 at 0.4242 0.7498 0.9974; neighbours 6 O at 1.82–2.00 Å, 2 V at 2.85 Å
O ×1 at 0.0673 0.2494 0.1197; neighbours 3 V at 1.78–2.01 Å
O ×1 at 0.8029 0.7505 0.8529; neighbours 3 V at 1.93–1.97 Å, 2 Li at 2.33 Å
O ×1 at 0.8075 0.2503 0.8423; neighbours 3 V at 1.99–2.04 Å, 3 Li at 2.06–2.24 Å
O ×1 at 0.0674 0.7494 0.1328; neighbours 3 V at 1.82–2.05 Å, 1 Li at 1.92 Å
O ×1 at 0.5536 0.0007 0.1317; neighbours 1 Li at 1.92 Å, 3 V at 1.95–2.00 Å
O ×1 at 0.3325 0.0005 0.8524; neighbours 3 V at 1.96–2.00 Å, 1 Li at 2.09 Å
O ×1 at 0.5538 0.4979 0.1315; neighbours 1 Li at 1.92 Å, 3 V at 1.95–2.00 Å
O ×1 at 0.3327 0.5001 0.8525; neighbours 3 V at 1.96–2.00 Å, 1 Li at 2.10 Å
F ×1 at 0.0771 0.0015 0.5029; neighbours 4 Li at 1.82–1.92 Å
F ×1 at 0.0773 0.4992 0.5030; neighbours 4 Li at 1.81–1.92 Å
F ×1 at 0.5449 0.2502 0.5178; neighbours 5 Li at 1.88–1.99 Å
F ×1 at 0.6083 0.7502 0.4909; neighbours 5 Li at 1.82–2.04 Å
Volume 108.2 Å³ per formula unit, formation energy -29.80 eV per formula unit

KNb6S8
Space group P-3 (No. 147), 15 atoms in the conventional cell
Cell: a = 9.606 Å, c = 3.373 Å
K ×1 at 0.0000 0.0000 0.0000; neighbours 12 S at 3.18–3.97 Å
Nb ×6 at 0.6249 0.5136 0.7510; neighbours 6 S at 2.46–2.64 Å, 2 Nb at 2.83 Å
S ×2 at 0.3333 0.6667 0.7493; neighbours 6 Nb at 2.59 Å
S ×6 at 0.9418 0.6556 0.7477; neighbours 4 Nb at 2.46–2.64 Å, 2 K at 3.18–3.97 Å
Volume 269.5 Å³ per formula unit, formation energy -20.14 eV per formula unit

Tl5SbO5
Space group Cmc2_1 (No. 36), 88 atoms in the conventional cell
Cell: a = 10.691 Å, b = 11.809 Å, c = 13.497 Å
Tl ×4 at 0.0000 0.7634 0.6012; neighbours 3 O at 2.39–2.54 Å
Tl ×4 at 0.0000 0.0180 0.2576; neighbours 2 O at 2.50 Å
Tl ×8 at 0.8380 0.0228 0.5042; neighbours 4 O at 2.44–2.99 Å
Tl ×8 at 0.6626 0.9630 0.2456; neighbours 4 O at 2.39–2.85 Å
Tl ×8 at 0.1661 0.7021 0.1131; neighbours 3 O at 2.41–2.56 Å
Tl ×8 at 0.1609 0.7394 0.3661; neighbours 4 O at 2.46–3.02 Å
Sb ×4 at 0.0000 0.2569 0.3943; neighbours 6 O at 1.97–2.05 Å
Sb ×4 at 0.0000 0.4923 0.9808; neighbours 6 O at 1.98–2.07 Å
O ×4 at 0.0000 0.4357 0.8430; neighbours 1 Sb at 1.98 Å, 4 Tl at 2.49–2.71 Å
O ×4 at 0.0000 0.5550 0.1167; neighbours 1 Sb at 1.98 Å, 4 Tl at 2.48–2.69 Å
O ×4 at 0.0000 0.6748 0.7606; neighbours 1 Sb at 1.98 Å, 3 Tl at 2.39 Å
O ×4 at 0.0000 0.8049 0.0323; neighbours 1 Sb at 2.00 Å, 4 Tl at 2.41–2.70 Å
O ×8 at 0.6346 0.8836 0.0143; neighbours 1 Sb at 1.98 Å, 3 Tl at 2.44–2.54 Å
O ×8 at 0.1329 0.1479 0.3593; neighbours 1 Sb at 1.97 Å, 3 Tl at 2.46–2.50 Å
O ×8 at 0.6222 0.8794 0.4408; neighbours 2 Sb at 2.05–2.07 Å, 4 Tl at 2.56–3.02 Å
Volume 213.0 Å³ per formula unit, formation energy -10.90 eV per formula unit